## RRh2In, R = Nd, Pm, Sm, Ho, Er, Tm and Yb, space group Fm-3m (No. 225) (computed, machine-learned potential, ±0.05 eV per atom)

compound	a (Å)	volume per formula unit (Å³)	R–Rh distance (Å)	energy of formation (eV per formula unit)
NdRh2In	6.651	73.6	2.88	-2.83
PmRh2In	6.627	72.8	2.87	-2.94
SmRh2In	6.608	72.1	2.86	-2.98
HoRh2In	6.525	69.5	2.83	-3.41
ErRh2In	6.510	69.0	2.82	-3.46
TmRh2In	6.497	68.5	2.81	-3.49
YbRh2In	6.486	68.2	2.81	-2.82